Relaxed crystal structures (calculated, machine-learned potential, ±1.2 kcal/mol per atom)

CoH9C4NO6
Space group P2_1/c (No. 14), 84 atoms in the conventional cell
Cell: a = 8.147 Å, b = 8.193 Å, c = 13.836 Å, β = 123.19 °
Co ×2 at 0.5000 0.5000 0.5000; neighbours 6 O at 2.09 Å
Co ×2 at 0.0000 0.0000 0.5000; neighbours 6 O at 2.08–2.12 Å
H ×4 at 0.8799 0.5799 0.2257; neighbours 1 N at 1.03 Å
H ×4 at 0.8128 0.6413 0.3159; neighbours 1 N at 1.03 Å
H ×4 at 0.6500 0.6400 0.1731; neighbours 1 N at 1.04 Å
H ×4 at 0.6820 0.9819 0.2548; neighbours 1 C at 1.10 Å
H ×4 at 0.8215 0.2926 0.5328; neighbours 1 C at 1.09 Å
H ×4 at 0.7493 0.7858 0.5358; neighbours 1 C at 1.09 Å
H ×4 at 0.6705 0.3466 0.1664; neighbours 1 C at 1.09 Å
H ×4 at 0.6041 0.4062 0.2642; neighbours 1 C at 1.08 Å
H ×4 at 0.8496 0.3472 0.3177; neighbours 1 C at 1.09 Å
C ×4 at 0.8075 0.0084 0.2483; neighbours 1 H at 1.10 Å, 2 O at 1.25 Å
C ×4 at 0.6938 0.2198 0.4707; neighbours 1 H at 1.09 Å, 2 O at 1.25 Å
C ×4 at 0.7490 0.7193 0.4671; neighbours 1 H at 1.09 Å, 2 O at 1.25 Å
C ×4 at 0.7195 0.4073 0.2476; neighbours 3 H at 1.08 Å, 1 N at 1.48 Å
N ×4 at 0.7691 0.5787 0.2405; neighbours 3 H at 1.03 Å, 1 C at 1.48 Å
O ×4 at 0.7194 0.0907 0.4323; neighbours 1 C at 1.25 Å, 1 Co at 2.08 Å
O ×4 at 0.6360 0.6000 0.4214; neighbours 1 C at 1.25 Å, 1 Co at 2.10 Å
O ×4 at 0.9729 0.0286 0.3410; neighbours 1 C at 1.26 Å, 1 Co at 2.10 Å
O ×4 at 0.5266 0.2720 0.4414; neighbours 1 C at 1.26 Å, 1 Co at 2.09 Å
O ×4 at 0.8639 0.7694 0.4388; neighbours 1 C at 1.27 Å, 1 Co at 2.12 Å
O ×4 at 0.7805 0.0184 0.1502; neighbours 1 C at 1.25 Å, 1 Co at 2.09 Å
Volume 193.2 Å³ per formula unit, formation energy -388 kcal/mol

---

CrHSe3O8
Space group Pnma (No. 62), 52 atoms in the conventional cell
Cell: a = 8.758 Å, b = 11.109 Å, c = 7.494 Å
Cr ×4 at 0.0000 0.0000 0.0000; neighbours 6 O at 1.96–1.99 Å
H ×4 at 0.1407 0.2500 0.5459; neighbours 1 O at 0.97 Å
Se ×4 at 0.0089 0.7500 0.2019; neighbours 3 O at 1.69–1.75 Å
Se ×8 at 0.2181 0.6070 0.7049; neighbours 3 O at 1.66–1.79 Å
O ×4 at 0.0313 0.2500 0.5694; neighbours 1 H at 0.97 Å, 1 Se at 1.75 Å
O ×8 at 0.0991 0.1333 0.8667; neighbours 1 Se at 1.69 Å, 1 Cr at 1.99 Å
O ×8 at 0.1195 0.0296 0.2177; neighbours 1 Se at 1.66 Å, 1 Cr at 1.97 Å
O ×8 at 0.1638 0.6077 0.9188; neighbours 1 Se at 1.67 Å, 1 Cr at 1.96 Å
O ×4 at 0.1872 0.2500 0.2103; neighbours 2 Se at 1.79 Å
Volume 182.3 Å³ per formula unit, formation energy -355 kcal/mol

---

Li2Ni3Si6O16
Space group P-1 (No. 2), 54 atoms in the conventional cell
Cell: a = 6.803 Å, b = 9.466 Å, c = 9.998 Å, α = 80.79 °, β = 71.28 °, γ = 84.32 °
Li ×2 at 0.8251 0.8917 0.4918; neighbours 4 O at 1.93–2.41 Å
Li ×2 at 0.8248 0.5787 0.8151; neighbours 5 O at 1.96–2.32 Å
Si ×2 at 0.9899 0.8638 0.7567; neighbours 4 O at 1.58–1.66 Å
Si ×2 at 0.5311 0.8736 0.7702; neighbours 4 O at 1.59–1.62 Å
Si ×2 at 0.2004 0.6774 0.9353; neighbours 4 O at 1.59–1.64 Å
Si ×2 at 0.2481 0.6284 0.3438; neighbours 4 O at 1.60–1.65 Å
Si ×2 at 0.6339 0.6005 0.1328; neighbours 4 O at 1.59–1.64 Å
Si ×2 at 0.7742 0.5921 0.3993; neighbours 4 O at 1.58–1.63 Å
Ni ×2 at 0.4154 0.8562 0.4793; neighbours 5 O at 1.99–2.20 Å
Ni ×2 at 0.8507 0.8933 0.0821; neighbours 5 O at 2.02–2.15 Å
Ni ×2 at 0.3512 0.8799 0.1055; neighbours 6 O at 2.09–2.30 Å
O ×2 at 0.9493 0.9773 0.8714; neighbours 1 Si at 1.64 Å, 3 Ni at 2.05–2.30 Å
O ×2 at 0.4335 0.9763 0.8931; neighbours 1 Si at 1.62 Å, 3 Ni at 2.09–2.15 Å
O ×2 at 0.1325 0.9136 0.5997; neighbours 1 Si at 1.58 Å, 1 Li at 1.93 Å, 1 Ni at 1.99 Å
O ×2 at 0.5192 0.9464 0.6185; neighbours 1 Si at 1.59 Å, 2 Ni at 1.99–2.07 Å, 1 Li at 2.12 Å
O ×2 at 0.7732 0.8210 0.7423; neighbours 2 Si at 1.62 Å, 2 Li at 2.32–2.41 Å
O ×2 at 0.0508 0.7047 0.8338; neighbours 2 Si at 1.63–1.66 Å, 1 Li at 2.11 Å
O ×2 at 0.2859 0.7956 0.3229; neighbours 1 Si at 1.60 Å, 2 Ni at 2.11–2.20 Å
O ×2 at 0.4240 0.7218 0.8264; neighbours 2 Si at 1.61 Å
O ×2 at 0.6435 0.7640 0.0644; neighbours 1 Si at 1.59 Å, 2 Ni at 2.02–2.12 Å
O ×2 at 0.6910 0.7474 0.4378; neighbours 1 Si at 1.58 Å, 1 Li at 1.95 Å, 1 Ni at 2.00 Å
O ×2 at 0.1183 0.7654 0.0673; neighbours 1 Si at 1.59 Å, 2 Ni at 2.06–2.17 Å
O ×2 at 0.2365 0.5054 0.9845; neighbours 2 Si at 1.64 Å, 1 Li at 1.96 Å
O ×2 at 0.2647 0.4406 0.7423; neighbours 2 Si at 1.59 Å
O ×2 at 0.0263 0.5731 0.3559; neighbours 2 Si at 1.61–1.63 Å, 1 Li at 2.32 Å
O ×2 at 0.3919 0.5576 0.2010; neighbours 2 Si at 1.63–1.65 Å, 1 Li at 2.11 Å
O ×2 at 0.3084 0.5460 0.4813; neighbours 2 Si at 1.62 Å
Volume 300.6 Å³ per formula unit, formation energy -1628 kcal/mol

---

MgV2O3F3
Space group P1 (No. 1), 9 atoms in the conventional cell
Cell: a = 5.020 Å, b = 5.160 Å, c = 5.197 Å, α = 94.75 °, β = 112.76 °, γ = 118.70 °
Mg ×1 at 0.3917 0.7006 0.0965; neighbours 3 F at 1.97–2.09 Å, 3 O at 1.99–2.09 Å
V ×1 at 0.0359 0.0221 0.0253; neighbours 3 O at 1.94 Å, 3 F at 1.94–2.08 Å
V ×1 at 0.9409 0.4619 0.4743; neighbours 3 O at 1.74–1.82 Å, 3 F at 2.03–2.39 Å
O ×1 at 0.1296 0.3986 0.2593; neighbours 2 V at 1.82–1.94 Å, 1 Mg at 2.00 Å
O ×1 at 0.4988 0.1192 0.2690; neighbours 2 V at 1.81–1.94 Å, 1 Mg at 1.99 Å
O ×1 at 0.9573 0.6656 0.7713; neighbours 2 V at 1.74–1.94 Å, 1 Mg at 2.09 Å
F ×1 at 0.8384 0.7368 0.2531; neighbours 1 Mg at 1.97 Å, 2 V at 2.03–2.08 Å
F ×1 at 0.5428 0.8548 0.7998; neighbours 2 V at 1.94–2.39 Å, 1 Mg at 2.03 Å
F ×1 at 0.1396 0.2779 0.7639; neighbours 2 V at 2.01–2.04 Å, 1 Mg at 2.09 Å
Volume 102.7 Å³ per formula unit, formation energy -598 kcal/mol

---

MnP2O7
Space group P2_1/c (No. 14), 40 atoms in the conventional cell
Cell: a = 4.833 Å, b = 8.007 Å, c = 12.894 Å, β = 101.71 °
Mn ×4 at 0.3287 0.3421 0.1251; neighbours 6 O at 1.87–1.91 Å
P ×4 at 0.7459 0.2000 0.4715; neighbours 4 O at 1.51–1.59 Å
P ×4 at 0.4558 0.9554 0.1962; neighbours 4 O at 1.49–1.56 Å
O ×4 at 0.6656 0.0596 0.7025; neighbours 1 P at 1.54 Å, 1 Mn at 1.90 Å
O ×4 at 0.2613 0.3640 0.2653; neighbours 1 P at 1.54 Å, 1 Mn at 1.91 Å
O ×4 at 0.5443 0.8236 0.5034; neighbours 1 P at 1.51 Å, 1 Mn at 1.89 Å
O ×4 at 0.5117 0.6289 0.3415; neighbours 1 P at 1.49 Å, 1 Mn at 1.89 Å
O ×4 at 0.1759 0.5554 0.0931; neighbours 1 P at 1.52 Å, 1 Mn at 1.87 Å
O ×4 at 0.0269 0.7479 0.9344; neighbours 1 P at 1.51 Å, 1 Mn at 1.88 Å
O ×4 at 0.7348 0.3607 0.3980; neighbours 2 P at 1.56–1.59 Å
Volume 122.2 Å³ per formula unit, formation energy -505 kcal/mol

---

LiBa2Cu3O6
Space group Fmmm (No. 69), 96 atoms in the conventional cell
Cell: a = 8.249 Å, b = 11.425 Å, c = 13.907 Å
Ba ×8 at 0.7500 0.7500 0.7500; neighbours 8 O at 2.70–2.73 Å
Ba ×8 at 0.0000 0.7314 0.5000; neighbours 10 O at 2.74–3.20 Å
Li ×8 at 0.0000 0.0000 0.6670; neighbours 6 O at 2.24–2.36 Å
Cu ×16 at 0.6558 0.0000 0.6528; neighbours 4 O at 1.92–1.96 Å
Cu ×8 at 0.8205 0.0000 0.5000; neighbours 4 O at 1.83 Å
O ×32 at 0.8104 0.1095 0.5957; neighbours 2 Cu at 1.83–1.96 Å, 1 Li at 2.24 Å, 3 Ba at 2.73–3.20 Å
O ×16 at 0.0000 0.1150 0.8076; neighbours 2 Cu at 1.92 Å, 1 Li at 2.36 Å, 3 Ba at 2.70–2.99 Å
Volume 163.8 Å³ per formula unit, formation energy -476 kcal/mol

---

NaCaBiHfO6
Space group F-43m (No. 216), 40 atoms in the conventional cell
Cell: a = 8.143 Å
Na ×4 at 0.5000 0.5000 0.5000; neighbours 12 O at 2.88 Å
Ca ×4 at 0.5000 0.5000 0.0000; neighbours 12 O at 2.88 Å
Hf ×4 at 0.7500 0.7500 0.7500; neighbours 6 O at 2.04 Å
Bi ×4 at 0.7500 0.7500 0.2500; neighbours 6 O at 2.03 Å
O ×24 at 0.4998 0.7500 0.7500; neighbours 1 Bi at 2.03 Å, 1 Hf at 2.04 Å, 2 Na at 2.88 Å, 2 Ca at 2.88 Å
Volume 135.0 Å³ per formula unit, formation energy -546 kcal/mol
Same arrangement of atoms: BaEuZrSnO6, SrEuZrVO6, BaSrPrTiO6, SrEuFeZrO6

---

TmLuCo2
Space group Fm-3m (No. 225), 16 atoms in the conventional cell
Cell: a = 6.552 Å
Tm ×4 at 0.5000 0.0000 0.5000; neighbours 8 Co at 2.84 Å, 6 Lu at 3.28 Å, 12 Tm at 4.63 Å
Lu ×4 at 0.5000 0.5000 0.5000; neighbours 8 Co at 2.84 Å, 6 Tm at 3.28 Å, 12 Lu at 4.63 Å
Co ×8 at 0.2500 0.2500 0.7500; neighbours 4 Lu at 2.84 Å, 4 Tm at 2.84 Å, 6 Co at 3.28 Å
Volume 70.3 Å³ per formula unit, formation energy -21 kcal/mol

* * *

Crystal structures of Li4Co2C4SO16 (±4 kcal/mol)

1) Cc, 268.5 Å³ per formula unit, relative energy 0.0 kcal/mol
   Li: 4 to 6 O at 1.89–2.44 Å
   Co: 6 O at 1.87–1.93 Å
   C: 3 O at 1.26–1.30 Å
   S: 4 O at 1.45–1.49 Å
   O: 0 to 1 C at 1.26–1.30 Å, 0 to 1 Co at 1.87–1.93 Å, 0 to 3 Li at 1.89–2.44 Å, 0 to 1 S at 1.45–1.49 Å
2) C2, 267.6 Å³ per formula unit, relative energy 3.6 kcal/mol
   Li: 4 to 6 O at 1.85–2.35 Å
   Co: 6 O at 1.88–1.93 Å
   C: 3 O at 1.26–1.30 Å
   S: 4 O at 1.47 Å
   O: 0 to 1 C at 1.26–1.30 Å, 0 to 1 Co at 1.88–1.93 Å, 0 to 2 Li at 1.85–2.35 Å, 0 to 1 S at 1.47 Å
3) Fddd, 265.8 Å³ per formula unit, relative energy 12.9 kcal/mol
   Li: 6 O at 2.07–2.37 Å
   Co: 6 O at 1.90–1.91 Å
   C: 3 O at 1.27 Å
   S: 4 O at 1.48 Å
   O: 0 to 1 C at 1.27 Å, 0 to 1 Co at 1.90–1.91 Å, 1 to 2 Li at 2.07–2.37 Å, 0 to 1 S at 1.48 Å